Crystal structures (calculated, ±0.05 eV/atom)

### SmAg3
Space group P6_3/mmc (No. 194), 8 atoms in the conventional cell
Cell: a = 6.362 Å, c = 4.795 Å
Sm ×2 at 0.6667 0.3333 0.2500; neighbours 12 Ag at 3.13–3.19 Å, 8 Sm at 4.39–4.79 Å
Ag ×6 at 0.1510 0.3020 0.2500; neighbours 8 Ag at 2.88–3.48 Å, 4 Sm at 3.13–3.19 Å
Volume 84.0 Å³ per formula unit, formation energy -0.159 eV/atom

---

### Tl2Ba3Cl2O5
Space group I4/mmm (No. 139), 24 atoms in the conventional cell
Cell: a = 4.317 Å, c = 25.143 Å
Ba ×4 at 0.5000 0.5000 0.6632; neighbours 4 O at 2.73 Å, 5 Cl at 3.25 Å
Ba ×2 at 0.5000 0.5000 0.5000; neighbours 12 O at 3.05–3.26 Å
Tl ×4 at 0.5000 0.5000 0.9149; neighbours 5 O at 2.14–2.18 Å, 1 Cl at 3.08 Å
Cl ×4 at 0.0000 0.0000 0.7075; neighbours 1 Tl at 3.08 Å, 5 Ba at 3.25 Å
O ×8 at 0.5000 0.0000 0.5970; neighbours 2 Tl at 2.18 Å, 4 Ba at 2.73–3.26 Å
O ×2 at 0.0000 0.0000 0.5000; neighbours 2 Tl at 2.14 Å, 4 Ba at 3.05 Å
Volume 234.3 Å³ per formula unit, formation energy -2.149 eV/atom

---

### Co6OF11
Space group Amm2 (No. 38), 36 atoms in the conventional cell
Cell: a = 9.449 Å, b = 6.627 Å, c = 6.506 Å
Co ×4 at 0.6603 0.0000 0.0033; neighbours 1 O at 1.99 Å, 5 F at 2.02–2.09 Å
Co ×2 at 0.0000 0.0000 0.0039; neighbours 6 F at 2.01–2.04 Å
Co ×2 at 0.5000 0.0000 0.4687; neighbours 1 O at 1.74 Å, 5 F at 2.02–2.04 Å
Co ×4 at 0.8325 0.0000 0.5039; neighbours 6 F at 1.98–2.05 Å
O ×2 at 0.5000 0.0000 0.2019; neighbours 3 Co at 1.74–1.99 Å
F ×4 at 0.8317 0.0000 0.1991; neighbours 3 Co at 1.98–2.06 Å
F ×8 at 0.3366 0.1945 0.5011; neighbours 3 Co at 2.02–2.05 Å
F ×4 at 0.0000 0.1964 0.5044; neighbours 3 Co at 2.01–2.05 Å
F ×2 at 0.5000 0.0000 0.7821; neighbours 3 Co at 2.04–2.09 Å
F ×4 at 0.8304 0.0000 0.8089; neighbours 3 Co at 1.98–2.05 Å
Volume 203.7 Å³ per formula unit, formation energy -2.183 eV/atom

---

### Ca5Ta4O15
Space group P-3c1 (No. 165), 48 atoms in the conventional cell
Cell: a = 5.471 Å, c = 23.149 Å
Ca ×4 at 0.3333 0.6667 0.7312; neighbours 6 O at 2.39–2.40 Å
Ca ×4 at 0.3333 0.6667 0.8839; neighbours 12 O at 2.42–3.12 Å
Ca ×2 at 0.0000 0.0000 0.5000; neighbours 12 O at 2.71–2.74 Å
Ta ×4 at 0.3333 0.6667 0.5527; neighbours 6 O at 1.94–2.00 Å
Ta ×4 at 0.0000 0.0000 0.6572; neighbours 6 O at 1.88–2.12 Å
O ×12 at 0.0741 0.7357 0.3071; neighbours 1 Ta at 1.88 Å, 3 Ca at 2.39–2.42 Å
O ×12 at 0.0978 0.7758 0.5955; neighbours 2 Ta at 1.94–2.12 Å, 3 Ca at 2.44–3.12 Å
O ×6 at 0.0000 0.5000 0.5000; neighbours 2 Ta at 2.00 Å, 4 Ca at 2.74–3.12 Å
Volume 300.0 Å³ per formula unit, formation energy -3.296 eV/atom

---

### Er2RuPd
Space group Fm-3m (No. 225), 16 atoms in the conventional cell
Cell: a = 6.762 Å
Er ×8 at 0.2500 0.2500 0.2500; neighbours 4 Ru at 2.93 Å, 4 Pd at 2.93 Å, 6 Er at 3.38 Å
Pd ×4 at 0.0000 0.5000 0.0000; neighbours 8 Er at 2.93 Å, 6 Ru at 3.38 Å
Ru ×4 at 0.5000 0.5000 0.0000; neighbours 8 Er at 2.93 Å, 6 Pd at 3.38 Å
Volume 77.3 Å³ per formula unit, formation energy -0.691 eV/atom

---

### Tm3Co2Si3
Space group Cmcm (No. 63), 32 atoms in the conventional cell
Cell: a = 4.052 Å, b = 10.228 Å, c = 13.356 Å
Tm ×4 at 0.0000 0.3622 0.2500; neighbours 5 Si at 2.82–3.13 Å, 4 Co at 3.13 Å, 8 Tm at 3.41–4.05 Å
Tm ×8 at 0.0000 0.0806 0.1129; neighbours 7 Si at 2.87–3.25 Å, 4 Co at 2.92–3.04 Å, 7 Tm at 3.41–4.05 Å
Co ×8 at 0.0000 0.2133 0.5806; neighbours 4 Si at 2.32–2.57 Å, 6 Tm at 2.92–3.13 Å, 2 Co at 3.05 Å
Si ×4 at 0.5000 0.1680 0.2500; neighbours 2 Co at 2.57 Å, 7 Tm at 2.84–3.13 Å
Si ×8 at 0.0000 0.3835 0.0393; neighbours 3 Co at 2.32–2.37 Å, 1 Si at 2.60 Å, 6 Tm at 2.82–3.25 Å
Volume 138.4 Å³ per formula unit, formation energy -0.802 eV/atom